Crystal structures (calculated, ±3 kJ/mol per atom)

### CuLa7SmMn7O20
Space group P1 (No. 1), 144 atoms in the conventional cell
Cell: a = 11.100 Å, b = 11.572 Å, c = 17.687 Å, α = 70.92 °, β = 71.87 °, γ = 89.93 °
La: neighbours 7 to 8 O at 2.28–3.36 Å
Sm: neighbours 7 O at 2.27–2.90 Å
Mn: neighbours 4 to 6 O at 1.95–2.33 Å
Cu: neighbours 5 to 6 O at 1.93–2.46 Å
O: neighbours 0 to 2 Mn at 1.95–2.33 Å, 1 to 4 La at 2.28–3.36 Å, 0 to 2 Cu at 1.93–2.46 Å, 0 to 2 Sm at 2.27–2.90 Å
Volume 506.9 Å³ per formula unit, formation energy −9862 kJ/mol

### Sr2CuLa2MnO8
Space group C2/m (No. 12), 56 atoms in the conventional cell
Cell: a = 13.390 Å, b = 3.772 Å, c = 15.157 Å, β = 106.94 °
Sr ×4 at 0.1422 0.5000 0.5368; neighbours 9 O at 2.58–2.73 Å
Sr ×4 at 0.1469 0.5000 0.2832; neighbours 9 O at 2.57–2.76 Å
La ×4 at 0.1344 0.5000 0.7882; neighbours 9 O at 2.30–2.68 Å
La ×4 at 0.6392 0.0000 0.0358; neighbours 9 O at 2.33–2.73 Å
Mn ×4 at 0.9946 0.0000 0.6235; neighbours 6 O at 1.84–2.03 Å
Cu ×4 at 0.4939 0.5000 0.8728; neighbours 6 O at 1.89–2.37 Å
O ×4 at 0.9969 0.0000 0.7457; neighbours 1 Mn at 1.84 Å, 1 Cu at 1.94 Å, 2 La at 2.58 Å, 2 Sr at 2.64 Å
O ×2 at 0.0000 0.0000 0.5000; neighbours 2 Mn at 1.89 Å, 4 Sr at 2.62 Å
O ×2 at 0.0000 0.0000 0.0000; neighbours 2 Cu at 1.91 Å, 4 La at 2.60 Å
O ×4 at 0.3142 0.5000 0.8360; neighbours 3 La at 2.30–2.65 Å, 1 Cu at 2.31 Å, 2 Sr at 2.76 Å
O ×4 at 0.3432 0.5000 0.5844; neighbours 1 Mn at 1.94 Å, 5 Sr at 2.58–2.73 Å
O ×4 at 0.8473 0.0000 0.3306; neighbours 1 Mn at 2.03 Å, 3 Sr at 2.57–2.73 Å, 2 La at 2.67 Å
O ×4 at 0.8211 0.0000 0.0800; neighbours 5 La at 2.33–2.73 Å, 1 Cu at 2.37 Å
O ×4 at 0.9989 0.5000 0.8753; neighbours 2 Cu at 1.89 Å, 3 La at 2.54–2.60 Å, 1 Sr at 2.62 Å
O ×4 at 0.9994 0.5000 0.6251; neighbours 2 Mn at 1.89 Å, 1 La at 2.60 Å, 3 Sr at 2.63–2.71 Å
Volume 183.1 Å³ per formula unit, formation energy −3833 kJ/mol

### Sr2CuLa2MnO8
Space group P4/mmm (No. 123), 14 atoms in the conventional cell
Cell: a = 3.770 Å, c = 12.719 Å
Sr ×2 at 0.5000 0.5000 0.6363; neighbours 9 O at 2.37–2.68 Å
La ×2 at 0.0000 0.0000 0.1444; neighbours 9 O at 2.51–2.70 Å
Mn ×1 at 0.0000 0.0000 0.5000; neighbours 6 O at 1.89–2.01 Å
Cu ×1 at 0.5000 0.5000 0.0000; neighbours 6 O at 1.89–2.26 Å
O ×2 at 0.0000 0.0000 0.3418; neighbours 1 Mn at 2.01 Å, 1 La at 2.51 Å, 4 Sr at 2.68 Å
O ×2 at 0.5000 0.5000 0.8226; neighbours 1 Cu at 2.26 Å, 1 Sr at 2.37 Å, 4 La at 2.70 Å
O ×2 at 0.0000 0.5000 0.0000; neighbours 2 Cu at 1.89 Å, 4 La at 2.63 Å
O ×2 at 0.5000 0.0000 0.5000; neighbours 2 Mn at 1.89 Å, 4 Sr at 2.56 Å
Volume 180.8 Å³ per formula unit, formation energy −3766 kJ/mol
Same arrangement of atoms: Sr2MgLa2MnO8, Sr2CuLa2RuO8